# Crystal structures (computed, ±0.05 eV/atom)

ZnV2O4
Space group P-1 (No. 2), 14 atoms in the conventional cell
Cell: a = 2.942 Å, b = 7.140 Å, c = 7.377 Å, α = 82.48 °, β = 80.04 °, γ = 79.20 °
V ×2 at 0.3535 0.3094 0.9639; neighbours 6 O at 1.78–2.06 Å
V ×2 at 0.8453 0.0005 0.3156; neighbours 6 O at 1.93–2.02 Å
Zn ×2 at 0.3284 0.4135 0.3946; neighbours 2 O at 1.99–2.00 Å
O ×2 at 0.1557 0.8045 0.8922; neighbours 3 V at 1.93 Å
O ×2 at 0.5336 0.1532 0.7864; neighbours 3 V at 1.78–2.02 Å
O ×2 at 0.8161 0.4805 0.8581; neighbours 3 V at 1.99–2.06 Å, 1 Zn at 2.00 Å
O ×2 at 0.2263 0.1432 0.4321; neighbours 1 Zn at 1.99 Å, 3 V at 2.00–2.02 Å
Volume 74.6 Å³ per formula unit, formation energy -2.236 eV/atom

---

Ce2RuAl3
Space group P6_3/mmc (No. 194), 12 atoms in the conventional cell
Cell: a = 5.601 Å, c = 8.851 Å
Ce ×4 at 0.6667 0.3333 0.4478; neighbours 9 Al at 3.16–3.30 Å, 3 Ru at 3.27 Å, 4 Ce at 3.36–3.50 Å
Al ×6 at 0.1597 0.3193 0.2500; neighbours 4 Al at 2.68–2.92 Å, 2 Ru at 2.70 Å, 6 Ce at 3.16–3.30 Å
Ru ×2 at 0.0000 0.0000 0.5000; neighbours 6 Al at 2.70 Å, 6 Ce at 3.27 Å
Volume 120.2 Å³ per formula unit, formation energy -0.602 eV/atom